# Crystal structures (computed, machine-learned potential, ±5 kJ/mol per atom)

### Sn2H10C8N2O13
Space group P2/c (No. 13), 70 atoms in the conventional cell
Cell: a = 10.102 Å, b = 6.119 Å, c = 13.747 Å, β = 109.84 °
Sn ×4 at 0.1167 0.7821 0.5754; neighbours 5 O at 2.20–2.71 Å
H ×4 at 0.6575 0.9333 0.6972; neighbours 1 N at 1.03 Å
H ×4 at 0.4849 0.8783 0.6499; neighbours 1 N at 1.04 Å
H ×4 at 0.5388 0.1399 0.6578; neighbours 1 N at 1.03 Å
H ×4 at 0.6560 0.0628 0.5340; neighbours 1 C at 1.09 Å
H ×4 at 0.5910 0.7929 0.5261; neighbours 1 C at 1.09 Å
C ×4 at 0.2535 0.3356 0.6264; neighbours 2 O at 1.23–1.28 Å, 1 C at 1.55 Å
C ×4 at 0.3772 0.4922 0.6325; neighbours 2 O at 1.23–1.28 Å, 1 C at 1.55 Å
C ×4 at 0.0769 0.7711 0.7866; neighbours 2 O at 1.24–1.27 Å, 1 C at 1.54 Å
C ×4 at 0.5695 0.9626 0.5388; neighbours 2 H at 1.09 Å, 1 N at 1.48 Å, 1 C at 1.52 Å
N ×4 at 0.5633 0.9812 0.6442; neighbours 3 H at 1.03 Å, 1 C at 1.48 Å
O ×4 at 0.3461 0.6956 0.6293; neighbours 1 C at 1.28 Å, 1 Sn at 2.24 Å
O ×4 at 0.1322 0.4246 0.6032; neighbours 1 C at 1.28 Å, 1 Sn at 2.22 Å
O ×4 at 0.2801 0.1399 0.6441; neighbours 1 C at 1.23 Å, 1 Sn at 2.71 Å
O ×4 at 0.4932 0.4195 0.6390; neighbours 1 C at 1.23 Å
O ×4 at 0.1698 0.7919 0.7441; neighbours 1 C at 1.27 Å, 1 Sn at 2.20 Å
O ×4 at 0.9004 0.7558 0.6194; neighbours 1 C at 1.24 Å, 1 Sn at 2.46 Å
O ×2 at 0.0000 0.2839 0.7500
Volume 399.6 Å³ per formula unit, formation energy -2711 kJ/mol

### C2H14N4O8Te
Space group C2/c (No. 15), 116 atoms in the conventional cell
Cell: a = 14.617 Å, b = 8.882 Å, c = 9.928 Å, β = 130.23 °
Te ×4 at 0.5000 0.0674 0.7500; neighbours 6 O at 1.90–1.93 Å
H ×8 at 0.3520 0.6821 0.9170; neighbours 1 N at 1.01 Å
H ×8 at 0.3998 0.9343 0.8397; neighbours 1 O at 0.98 Å
H ×8 at 0.6085 0.6984 0.2971; neighbours 1 O at 1.00 Å
H ×8 at 0.3815 0.7344 0.5997; neighbours 1 N at 1.01 Å
H ×8 at 0.6270 0.4654 0.1756; neighbours 1 N at 1.01 Å
H ×8 at 0.6017 0.7132 0.0573; neighbours 1 N at 1.01 Å
H ×8 at 0.7994 0.5457 0.4620; neighbours 1 O at 0.99 Å
C ×8 at 0.6384 0.4791 0.4842; neighbours 1 O at 1.27 Å, 2 N at 1.33 Å
N ×8 at 0.3758 0.6685 0.5116; neighbours 2 H at 1.01 Å, 1 C at 1.33 Å
N ×8 at 0.6349 0.4287 0.0870; neighbours 2 H at 1.01 Å, 1 C at 1.34 Å
O ×8 at 0.5823 0.7889 0.2209; neighbours 1 H at 1.00 Å, 1 Te at 1.90 Å
O ×8 at 0.6555 0.5320 0.3830; neighbours 1 C at 1.27 Å
O ×8 at 0.4171 0.9099 0.7618; neighbours 1 H at 0.98 Å, 1 Te at 1.90 Å
O ×8 at 0.8775 0.5731 0.4966; neighbours 1 H at 0.99 Å, 1 Te at 1.93 Å
Volume 246.0 Å³ per formula unit, formation energy -2186 kJ/mol

### TiH8C4NO10
Space group P6_422 (No. 181), 72 atoms in the conventional cell
Cell: a = 8.885 Å, c = 10.894 Å
Ti ×3 at 0.5000 0.5000 0.1667; neighbours 8 O at 2.11–2.26 Å
H ×12 at 0.9737 0.0785 0.4460; neighbours 1 N at 1.03 Å
H ×12 at 0.6357 0.7362 0.6538; neighbours 1 O at 0.97 Å
C ×6 at 0.2101 0.7899 0.6667; neighbours 2 O at 1.25 Å, 1 C at 1.51 Å
C ×6 at 0.6170 0.3085 0.3333; neighbours 2 O at 1.25 Å, 1 C at 1.51 Å
N ×3 at 0.0000 0.0000 0.1667; neighbours 4 H at 1.03 Å
O ×12 at 0.2376 0.5505 0.7242; neighbours 1 C at 1.25 Å, 1 Ti at 2.26 Å
O ×12 at 0.7276 0.6523 0.0636; neighbours 1 C at 1.25 Å, 1 Ti at 2.11 Å
O ×6 at 0.7499 0.7499 0.6667; neighbours 2 H at 0.97 Å
Volume 248.2 Å³ per formula unit, formation energy -2940 kJ/mol

### TiH8C4NO10
Space group P6_222 (No. 180), 72 atoms in the conventional cell
Cell: a = 8.884 Å, c = 10.896 Å
Ti ×3 at 0.0000 0.5000 0.6667; neighbours 8 O at 2.11–2.26 Å
H ×12 at 0.1049 0.0785 0.9460; neighbours 1 N at 1.03 Å
H ×12 at 0.7362 0.6357 0.8205; neighbours 1 O at 0.97 Å
C ×6 at 0.6915 0.3085 0.8333; neighbours 2 O at 1.25 Å, 1 C at 1.51 Å
C ×6 at 0.4202 0.2101 0.1667; neighbours 2 O at 1.25 Å, 1 C at 1.51 Å
N ×3 at 0.0000 0.0000 0.3333; neighbours 4 H at 1.03 Å
O ×12 at 0.0753 0.3477 0.5636; neighbours 1 C at 1.25 Å, 1 Ti at 2.11 Å
O ×12 at 0.4495 0.7624 0.8908; neighbours 1 C at 1.25 Å, 1 Ti at 2.26 Å
O ×6 at 0.2501 0.2501 0.8333; neighbours 2 H at 0.97 Å
Volume 248.3 Å³ per formula unit, formation energy -2940 kJ/mol
Same arrangement of atoms: InH8C4NO10

### TmH16C4N11O13
Space group P-1 (No. 2), 90 atoms in the conventional cell
Cell: a = 7.328 Å, b = 11.009 Å, c = 11.829 Å, α = 112.69 °, β = 96.17 °, γ = 92.58 °
Tm ×2 at 0.6854 0.8521 0.6873; neighbours 8 O at 2.21–2.45 Å
H ×2 at 0.1076 0.9819 0.8637; neighbours 1 N at 1.01 Å
H ×2 at 0.2589 0.9333 0.9582; neighbours 1 N at 1.01 Å
H ×2 at 0.9355 0.6845 0.9551; neighbours 1 N at 1.02 Å
H ×2 at 0.1570 0.7621 0.0143; neighbours 1 N at 1.01 Å
H ×2 at 0.6600 0.7899 0.2842; neighbours 1 N at 1.01 Å
H ×2 at 0.4891 0.6644 0.1997; neighbours 1 N at 1.02 Å
H ×2 at 0.3600 0.6314 0.4671; neighbours 1 N at 1.01 Å
H ×2 at 0.3337 0.5604 0.3053; neighbours 1 N at 1.01 Å
H ×2 at 0.1840 0.5429 0.6333; neighbours 1 N at 1.01 Å
H ×2 at 0.1995 0.5439 0.7809; neighbours 1 N at 1.01 Å
H ×2 at 0.5936 0.7652 0.8966; neighbours 1 N at 1.01 Å
H ×2 at 0.4293 0.6714 0.9308; neighbours 1 N at 1.01 Å
H ×2 at 0.7127 0.9862 0.4994; neighbours 1 N at 1.01 Å
H ×2 at 0.8365 0.1162 0.4837; neighbours 1 N at 1.01 Å
H ×2 at 0.0253 0.2625 0.7967; neighbours 1 N at 1.01 Å
H ×2 at 0.9861 0.2845 0.6600; neighbours 1 N at 1.01 Å
C ×2 at 0.0014 0.8333 0.9038; neighbours 1 O at 1.27 Å, 2 N at 1.33 Å
C ×2 at 0.5233 0.7203 0.3881; neighbours 1 O at 1.27 Å, 2 N at 1.33 Å
C ×2 at 0.3889 0.6702 0.7568; neighbours 1 O at 1.27 Å, 2 N at 1.33 Å
C ×2 at 0.8678 0.1124 0.6564; neighbours 1 O at 1.26 Å, 2 N at 1.33 Å
N ×2 at 0.1381 0.9170 0.9024; neighbours 2 H at 1.01 Å, 1 C at 1.34 Å
N ×2 at 0.0301 0.7620 0.9718; neighbours 2 H at 1.01 Å, 1 C at 1.33 Å
N ×2 at 0.5700 0.7166 0.2813; neighbours 2 H at 1.01 Å, 1 C at 1.33 Å
N ×2 at 0.3969 0.6286 0.3865; neighbours 2 H at 1.01 Å, 1 C at 1.33 Å
N ×2 at 0.2364 0.5861 0.7234; neighbours 2 H at 1.01 Å, 1 C at 1.34 Å
N ×2 at 0.4683 0.7140 0.8740; neighbours 2 H at 1.01 Å, 1 C at 1.33 Å
N ×2 at 0.7942 0.0722 0.5384; neighbours 2 H at 1.01 Å, 1 C at 1.33 Å
N ×2 at 0.9850 0.2228 0.7047; neighbours 2 H at 1.01 Å, 1 C at 1.34 Å
N ×2 at 0.4470 0.0407 0.8115; neighbours 3 O at 1.22–1.27 Å
N ×2 at 0.9339 0.6878 0.5472; neighbours 3 O at 1.23–1.27 Å
N ×2 at 0.2443 0.5122 0.0233; neighbours 3 O at 1.24–1.26 Å
O ×2 at 0.8444 0.8228 0.8429; neighbours 1 C at 1.27 Å, 1 Tm at 2.21 Å
O ×2 at 0.6018 0.8088 0.4890; neighbours 1 C at 1.27 Å, 1 Tm at 2.21 Å
O ×2 at 0.4507 0.7100 0.6799; neighbours 1 C at 1.27 Å, 1 Tm at 2.24 Å
O ×2 at 0.8313 0.0494 0.7218; neighbours 1 C at 1.26 Å, 1 Tm at 2.25 Å
O ×2 at 0.5691 0.9994 0.8692; neighbours 1 N at 1.27 Å, 1 Tm at 2.41 Å
O ×2 at 0.4320 0.9881 0.6949; neighbours 1 N at 1.26 Å, 1 Tm at 2.42 Å
O ×2 at 0.3495 0.1256 0.8657; neighbours 1 N at 1.22 Å
O ×2 at 0.9732 0.8115 0.6040; neighbours 1 N at 1.27 Å, 1 Tm at 2.41 Å
O ×2 at 0.7956 0.6377 0.5739; neighbours 1 N at 1.26 Å, 1 Tm at 2.45 Å
O ×2 at 0.0247 0.6213 0.4678; neighbours 1 N at 1.23 Å
O ×2 at 0.3374 0.6214 0.0502; neighbours 1 N at 1.26 Å
O ×2 at 0.1584 0.4534 0.9178; neighbours 1 N at 1.24 Å
O ×2 at 0.2408 0.4655 0.1038; neighbours 1 N at 1.25 Å
Volume 435.7 Å³ per formula unit, formation energy -2970 kJ/mol

### TmH9C5N2O8
Space group C222_1 (No. 20), 100 atoms in the conventional cell
Cell: a = 6.579 Å, b = 18.276 Å, c = 8.350 Å
Tm ×4 at 0.5000 0.6433 0.7500; neighbours 8 O at 2.26–2.37 Å
H ×4 at 0.0000 0.6877 0.7500; neighbours 1 C at 1.10 Å
H ×8 at 0.2189 0.7110 0.0596; neighbours 1 C at 1.10 Å
H ×4 at 0.2426 0.0000 0.5000; neighbours 1 C at 1.10 Å
H ×4 at 0.5000 0.8474 0.7500; neighbours 1 C at 1.09 Å
H ×8 at 0.3399 0.9952 0.8266; neighbours 1 N at 1.02 Å
H ×8 at 0.2609 0.9091 0.8988; neighbours 1 N at 1.02 Å
C ×4 at 0.0000 0.6277 0.7500; neighbours 1 H at 1.10 Å, 2 O at 1.26 Å
C ×8 at 0.2375 0.7565 0.9749; neighbours 1 H at 1.10 Å, 2 O at 1.25 Å
C ×4 at 0.0757 0.0000 0.5000; neighbours 1 H at 1.10 Å, 2 O at 1.25 Å
C ×4 at 0.5000 0.9068 0.7500; neighbours 1 H at 1.09 Å, 2 N at 1.31 Å
N ×8 at 0.3583 0.9400 0.8327; neighbours 2 H at 1.02 Å, 1 C at 1.31 Å
O ×8 at 0.4845 0.5505 0.5712; neighbours 1 C at 1.25 Å, 1 Tm at 2.26 Å
O ×8 at 0.1661 0.5956 0.7739; neighbours 1 C at 1.26 Å, 1 Tm at 2.37 Å
O ×8 at 0.3214 0.7437 0.8428; neighbours 1 C at 1.26 Å, 1 Tm at 2.31 Å
O ×8 at 0.3255 0.6818 0.5175; neighbours 1 C at 1.25 Å, 1 Tm at 2.36 Å
Volume 251.0 Å³ per formula unit, formation energy -2651 kJ/mol